# Crystal structures (computed, from a machine-learned potential, ±0.05 eV per atom)

MoH2N2Cl5O
Space group Pnma (No. 62), 44 atoms in the conventional cell
Cell: a = 13.665 Å, b = 9.144 Å, c = 6.992 Å
Mo ×4; neighbours 1 O at 2.17 Å, 5 Cl at 2.24–2.35 Å
H ×8; neighbours 1 O at 0.97 Å
N ×8
Cl ×8; neighbours 1 Mo at 2.35 Å
Cl ×4; neighbours 1 Mo at 2.26 Å
Cl ×4; neighbours 1 Mo at 2.25 Å
Cl ×4; neighbours 1 Mo at 2.24 Å
O ×4; neighbours 2 H at 0.97 Å, 1 Mo at 2.17 Å
Volume 218.4 Å³ per formula unit, formation energy 1.26 eV per formula unit

---

H4NCl
Space group P-43m (No. 215), 6 atoms in the conventional cell
Cell: a = 3.808 Å
H ×4; neighbours 1 N at 1.03 Å
N ×1; neighbours 4 H at 1.03 Å
Cl ×1
Volume 55.2 Å³ per formula unit, formation energy -3.92 eV per formula unit
Same arrangement of atoms: H4NBr

---

H3NCl
Space group P1 (No. 1), 40 atoms in the conventional cell
Cell: a = 6.534 Å, b = 8.339 Å, c = 9.645 Å, α = 72.89 °, β = 76.30 °, γ = 88.49 °
H ×1; neighbours 1 N at 1.04 Å
H ×1; neighbours 1 N at 1.02 Å
H ×1; neighbours 1 Cl at 1.32 Å
H ×1; neighbours 1 N at 1.02 Å
H ×1; neighbours 1 N at 1.02 Å
H ×1; neighbours 1 N at 1.02 Å
H ×1; neighbours 1 N at 1.02 Å
H ×1; neighbours 1 N at 1.02 Å
H ×1; neighbours 1 Cl at 1.31 Å
H ×1; neighbours 1 N at 1.02 Å
H ×1; neighbours 1 N at 1.02 Å
H ×1; neighbours 1 N at 1.02 Å
H ×1; neighbours 1 N at 1.02 Å
H ×1; neighbours 1 N at 1.03 Å
H ×1; neighbours 1 N at 1.01 Å
H ×1
H ×1; neighbours 1 N at 1.02 Å
H ×1; neighbours 1 N at 1.01 Å
H ×1; neighbours 1 N at 1.03 Å
H ×1
H ×1; neighbours 1 N at 1.03 Å
H ×1; neighbours 1 N at 1.02 Å
H ×1; neighbours 1 N at 1.02 Å
H ×1; neighbours 1 N at 1.03 Å
N ×1; neighbours 3 H at 1.01 Å
N ×1; neighbours 2 H at 1.03 Å, 1 Cl at 1.67 Å
N ×1; neighbours 3 H at 1.02 Å
N ×1; neighbours 1 H at 1.03 Å, 1 Cl at 1.67 Å
N ×1; neighbours 4 H at 1.02–1.04 Å
N ×1; neighbours 2 H at 1.02 Å, 1 Cl at 1.74 Å
N ×1; neighbours 2 H at 1.02 Å, 1 Cl at 1.70 Å
N ×1; neighbours 3 H at 1.01 Å
Cl ×1
Cl ×1; neighbours 1 N at 1.74 Å
Cl ×1; neighbours 1 N at 1.67 Å
Cl ×1
Cl ×1
Cl ×1; neighbours 2 N at 1.67–1.70 Å
Cl ×1; neighbours 1 H at 1.31 Å
Cl ×1; neighbours 1 H at 1.32 Å
Volume 60.9 Å³ per formula unit, formation energy -0.98 eV per formula unit

---

H3NCl
Space group Pa-3 (No. 205), 40 atoms in the conventional cell
Cell: a = 7.817 Å
H ×24; neighbours 1 N at 1.04 Å
N ×8; neighbours 3 H at 1.04 Å, 1 N at 1.43 Å
Cl ×8
Volume 59.7 Å³ per formula unit, formation energy -2.38 eV per formula unit


# Crystal structures (±1.2 kcal/mol per atom)

H3NCl
Space group Pa-3 (No. 205), 40 atoms in the conventional cell
Cell: a = 8.665 Å
H ×24 at 0.1597 0.1875 0.7262; neighbours 1 N at 1.01 Å
N ×8 at 0.2418 0.7582 0.2582; neighbours 3 H at 1.01 Å
Cl ×8 at 0.0690 0.9310 0.4310; neighbours 1 Cl at 2.07 Å
Volume 81.3 Å³ per formula unit, formation energy -30 kcal/mol

H4NClO4
Space group Pna2_1 (No. 33), 40 atoms in the conventional cell
Cell: a = 9.054 Å, b = 7.318 Å, c = 5.674 Å
H ×4 at 0.1689 0.5513 0.8177; neighbours 1 N at 1.02 Å
H ×4 at 0.0891 0.6683 0.5999; neighbours 1 N at 1.02 Å
H ×4 at 0.1730 0.7791 0.8186; neighbours 1 N at 1.02 Å
H ×4 at 0.2730 0.6661 0.6237; neighbours 1 N at 1.02 Å
N ×4 at 0.1760 0.6654 0.7152; neighbours 4 H at 1.02 Å
Cl ×4 at 0.9286 0.8090 0.1893; neighbours 4 O at 1.43–1.46 Å
O ×4 at 0.9185 0.7037 0.4073; neighbours 1 Cl at 1.46 Å
O ×4 at 0.8109 0.9404 0.1871; neighbours 1 Cl at 1.44 Å
O ×4 at 0.9130 0.6852 0.9941; neighbours 1 Cl at 1.44 Å
O ×4 at 0.0694 0.8981 0.1791; neighbours 1 Cl at 1.43 Å
Volume 94.0 Å³ per formula unit, formation energy -90 kcal/mol

H4NClO4
Space group Pnma (No. 62), 40 atoms in the conventional cell
Cell: a = 8.691 Å, b = 5.983 Å, c = 7.217 Å
H ×4 at 0.7214 0.2500 0.8956; neighbours 1 N at 1.02 Å
H ×4 at 0.7949 0.2500 0.6824; neighbours 1 N at 1.02 Å
H ×8 at 0.8840 0.3887 0.8517; neighbours 1 N at 1.02 Å
N ×4 at 0.8206 0.2500 0.8207; neighbours 4 H at 1.02 Å
Cl ×4 at 0.9177 0.2500 0.3065; neighbours 4 O at 1.43 Å
O ×4 at 0.7794 0.2500 0.4172; neighbours 1 Cl at 1.44 Å
O ×4 at 0.0503 0.2500 0.4246; neighbours 1 Cl at 1.43 Å
O ×8 at 0.9186 0.0539 0.1903; neighbours 1 Cl at 1.44 Å
Volume 93.8 Å³ per formula unit, formation energy -90 kcal/mol

H4NClO
Space group P2_1/c (No. 14), 28 atoms in the conventional cell
Cell: a = 6.874 Å, b = 5.906 Å, c = 7.620 Å, β = 121.03 °
H ×4 at 0.2389 0.4833 0.6751; neighbours 1 O at 0.99 Å
H ×4 at 0.1290 0.1563 0.7328; neighbours 1 N at 1.03 Å
H ×4 at 0.2854 0.0260 0.6506; neighbours 1 N at 1.03 Å
H ×4 at 0.4180 0.3193 0.3702; neighbours 1 N at 1.03 Å
N ×4 at 0.7248 0.8335 0.2738; neighbours 3 H at 1.03 Å, 1 O at 1.40 Å
Cl ×4 at 0.7599 0.3097 0.1039
O ×4 at 0.2624 0.3532 0.6068; neighbours 1 H at 0.99 Å, 1 N at 1.40 Å
Volume 66.3 Å³ per formula unit, formation energy -91 kcal/mol

Os2H26N12Cl4O9
Space group C2/c (No. 15), 212 atoms in the conventional cell
Cell: a = 12.175 Å, b = 6.683 Å, c = 25.511 Å, β = 97.03 °
H ×8 at 0.4679 0.9452 0.7747; neighbours 1 O at 0.98 Å
H ×8 at 0.4692 0.6226 0.8035; neighbours 1 N at 1.02 Å
H ×8 at 0.2018 0.4095 0.8576; neighbours 1 N at 1.02 Å
H ×8 at 0.4773 0.3824 0.9457; neighbours 1 N at 1.03 Å
H ×8 at 0.2651 0.9911 0.9723; neighbours 1 N at 1.02 Å
H ×8 at 0.4439 0.4101 0.8317; neighbours 1 N at 1.02 Å
H ×8 at 0.2538 0.2176 0.8292; neighbours 1 N at 1.03 Å
H ×8 at 0.0423 0.7182 0.9127; neighbours 1 N at 1.02 Å
H ×8 at 0.3222 0.9840 0.9160; neighbours 1 N at 1.02 Å
H ×8 at 0.3994 0.6214 0.8546; neighbours 1 N at 1.02 Å
H ×8 at 0.1302 0.3045 0.8057; neighbours 1 N at 1.02 Å
H ×8 at 0.1042 0.8139 0.9696; neighbours 1 N at 1.02 Å
H ×8 at 0.2997 0.2007 0.9439; neighbours 1 N at 1.02 Å
Os ×8 at 0.1128 0.0763 0.8910; neighbours 5 N at 1.73–2.11 Å, 1 O at 2.04 Å
N ×8 at 0.0671 0.2600 0.9312; neighbours 1 O at 1.16 Å, 1 Os at 1.73 Å
N ×8 at 0.4642 0.5571 0.8391; neighbours 3 H at 1.02 Å, 1 Os at 2.11 Å
N ×8 at 0.1816 0.2759 0.8397; neighbours 3 H at 1.02 Å, 1 Os at 2.11 Å
N ×8 at 0.0535 0.8439 0.9356; neighbours 3 H at 1.02 Å, 1 Os at 2.10 Å
N ×8 at 0.2688 0.0594 0.9368; neighbours 3 H at 1.02 Å, 1 Os at 2.11 Å
N ×8 at 0.1738 0.8213 0.8014; neighbours 3 O at 1.22–1.33 Å
Cl ×8 at 0.3128 0.5418 0.9481
Cl ×8 at 0.4273 0.0657 0.8453
O ×8 at 0.0389 0.3766 0.9604; neighbours 1 N at 1.16 Å
O ×8 at 0.1749 0.8409 0.8534; neighbours 1 N at 1.33 Å, 1 Os at 2.04 Å
O ×8 at 0.1228 0.9429 0.7723; neighbours 1 N at 1.22 Å
O ×8 at 0.2250 0.6787 0.7873; neighbours 1 N at 1.22 Å
O ×4 at 0.5000 0.8570 0.7500; neighbours 2 H at 0.98 Å
Volume 515.0 Å³ per formula unit, formation energy -614 kcal/mol

PrH10NCl2O8
Space group P2/c (No. 13), 88 atoms in the conventional cell
Cell: a = 12.192 Å, b = 6.310 Å, c = 12.499 Å, β = 91.36 °
Pr ×2 at 0.5000 0.7212 0.2500; neighbours 8 O at 2.49–2.73 Å, 2 Cl at 2.88 Å
Pr ×2 at 0.0000 0.2711 0.2500; neighbours 6 O at 2.44–2.46 Å, 2 Cl at 2.83 Å
H ×4 at 0.5667 0.0942 0.0948; neighbours 1 O at 0.97 Å
H ×4 at 0.5929 0.1629 0.2120; neighbours 1 O at 0.97 Å
H ×4 at 0.7079 0.5888 0.1223; neighbours 1 O at 0.97 Å
H ×4 at 0.6141 0.5984 0.0365; neighbours 1 O at 0.97 Å
H ×4 at 0.2154 0.4039 0.1426; neighbours 1 O at 0.97 Å
H ×4 at 0.1246 0.4342 0.0536; neighbours 1 O at 0.97 Å
H ×4 at 0.9922 0.8575 0.1184; neighbours 1 O at 0.97 Å
H ×4 at 0.1068 0.9489 0.0890; neighbours 1 O at 0.97 Å
H ×4 at 0.7878 0.9958 0.2362; neighbours 1 O at 0.97 Å
H ×4 at 0.7852 0.1136 0.1275; neighbours 1 O at 0.97 Å
N ×4 at 0.3199 0.8552 0.0851; neighbours 3 O at 1.23–1.26 Å
Cl ×4 at 0.3895 0.3709 0.1455; neighbours 1 Pr at 2.88 Å
Cl ×4 at 0.8891 0.5685 0.1167; neighbours 1 Pr at 2.83 Å
O ×4 at 0.4154 0.8274 0.0528; neighbours 1 N at 1.25 Å, 1 Pr at 2.73 Å
O ×4 at 0.2430 0.9033 0.0239; neighbours 1 N at 1.23 Å
O ×4 at 0.3048 0.8308 0.1836; neighbours 1 N at 1.26 Å, 1 Pr at 2.60 Å
O ×4 at 0.5843 0.0399 0.1657; neighbours 2 H at 0.97 Å, 1 Pr at 2.50 Å
O ×4 at 0.6284 0.5882 0.1132; neighbours 2 H at 0.97 Å, 1 Pr at 2.49 Å
O ×4 at 0.1364 0.4167 0.1304; neighbours 2 H at 0.97 Å, 1 Pr at 2.44 Å
O ×4 at 0.0384 0.9831 0.1231; neighbours 2 H at 0.97 Å, 1 Pr at 2.46 Å
O ×4 at 0.8259 0.1013 0.1946; neighbours 2 H at 0.97 Å, 1 Pr at 2.46 Å
Volume 240.3 Å³ per formula unit, formation energy -664 kcal/mol

PrH10NCl2O8
Space group P2/c (No. 13), 88 atoms in the conventional cell
Cell: a = 12.130 Å, b = 6.542 Å, c = 12.556 Å, β = 94.62 °
Pr ×2 at 0.5000 0.7660 0.7500; neighbours 8 O at 2.48–2.79 Å, 2 Cl at 2.86 Å
Pr ×2 at 0.0000 0.2999 0.7500; neighbours 6 O at 2.46 Å, 2 Cl at 2.83 Å
H ×4 at 0.7758 0.9416 0.2339; neighbours 1 O at 0.97 Å
H ×4 at 0.9822 0.8923 0.6246; neighbours 1 O at 0.97 Å
H ×4 at 0.7945 0.8797 0.1172; neighbours 1 O at 0.97 Å
H ×4 at 0.9081 0.9880 0.9090; neighbours 1 O at 0.97 Å
H ×4 at 0.4791 0.7966 0.3358; neighbours 1 O at 0.97 Å
H ×4 at 0.7827 0.4159 0.8551; neighbours 1 O at 0.97 Å
H ×4 at 0.8752 0.4233 0.9482; neighbours 1 O at 0.97 Å
H ×4 at 0.7102 0.6498 0.6282; neighbours 1 O at 0.97 Å
H ×4 at 0.6117 0.6257 0.5428; neighbours 1 O at 0.97 Å
H ×4 at 0.4142 0.9302 0.4088; neighbours 1 O at 0.97 Å
N ×4 at 0.6958 0.8928 0.9134; neighbours 3 O at 1.24–1.26 Å
Cl ×4 at 0.6038 0.4287 0.8633; neighbours 1 Pr at 2.86 Å
Cl ×4 at 0.8906 0.6022 0.6199; neighbours 1 Pr at 2.83 Å
O ×4 at 0.8191 0.8534 0.1913; neighbours 2 H at 0.97 Å, 1 Pr at 2.47 Å
O ×4 at 0.6037 0.8668 0.9491; neighbours 1 N at 1.25 Å, 1 Pr at 2.79 Å
O ×4 at 0.4339 0.9197 0.3356; neighbours 2 H at 0.97 Å, 1 Pr at 2.48 Å
O ×4 at 0.7786 0.9403 0.9726; neighbours 1 N at 1.24 Å
O ×4 at 0.9759 0.0190 0.8759; neighbours 2 H at 0.97 Å, 1 Pr at 2.46 Å
O ×4 at 0.6310 0.6730 0.6153; neighbours 2 H at 0.97 Å, 1 Pr at 2.49 Å
O ×4 at 0.8625 0.4127 0.8709; neighbours 2 H at 0.97 Å, 1 Pr at 2.46 Å
O ×4 at 0.7023 0.8686 0.8147; neighbours 1 N at 1.26 Å, 1 Pr at 2.61 Å
Volume 248.3 Å³ per formula unit, formation energy -663 kcal/mol

PtH8N2Cl2O2
Space group P2_1/m (No. 11), 30 atoms in the conventional cell
Cell: a = 6.398 Å, b = 7.425 Å, c = 6.547 Å, β = 90.45 °
H ×2 at 0.6702 0.7500 0.1045; neighbours 1 O at 0.97 Å
H ×2 at 0.3217 0.7500 0.7028; neighbours 1 O at 0.97 Å
H ×4 at 0.6138 0.0724 0.8539; neighbours 1 N at 1.03 Å
H ×4 at 0.8518 0.0692 0.7571; neighbours 1 N at 1.02 Å
H ×4 at 0.6473 0.0792 0.6022; neighbours 1 N at 1.03 Å
Pt ×2 at 0.7044 0.7500 0.7336; neighbours 2 O at 1.98 Å, 2 N at 2.03 Å, 2 Cl at 2.32 Å
N ×4 at 0.7029 0.0238 0.7363; neighbours 3 H at 1.02 Å, 1 Pt at 2.03 Å
Cl ×2 at 0.8530 0.7500 0.4106; neighbours 1 Pt at 2.33 Å
Cl ×2 at 0.0282 0.7500 0.8965; neighbours 1 Pt at 2.32 Å
O ×2 at 0.5603 0.7500 0.0014; neighbours 1 H at 0.97 Å, 1 Pt at 1.99 Å
O ×2 at 0.4267 0.7500 0.5966; neighbours 1 H at 0.97 Å, 1 Pt at 1.98 Å
Volume 155.5 Å³ per formula unit, formation energy -227 kcal/mol